Crystal structures (calculated, machine-learned potential, ±1.2 kcal/mol per atom)

### LiTl
Space group Cmce (No. 64), 48 atoms in the conventional cell
Cell: a = 11.406 Å, b = 12.011 Å, c = 7.367 Å
Li ×8 at 0.7500 0.6838 0.2500; neighbours 6 Tl at 2.87–3.07 Å, 2 Li at 3.07 Å
Li ×8 at 0.3438 0.5000 0.5000; neighbours 6 Tl at 2.74–3.25 Å, 4 Li at 3.06 Å
Li ×8 at 0.5000 0.7001 0.5848; neighbours 6 Tl at 2.74–3.04 Å, 2 Li at 3.06 Å
Tl ×16 at 0.1411 0.3801 0.3944; neighbours 6 Li at 2.83–3.25 Å, 5 Tl at 3.15–3.27 Å
Tl ×8 at 0.5000 0.0899 0.2411; neighbours 6 Li at 2.74–3.07 Å, 4 Tl at 3.15–3.20 Å
Volume 42.1 Å³ per formula unit, formation energy -9 kcal/mol

---

### LiTl3
Space group I4/mmm (No. 139), 8 atoms in the conventional cell
Cell: a = 4.551 Å, c = 9.428 Å
Li ×2 at 0.0000 0.0000 0.0000; neighbours 12 Tl at 3.22–3.28 Å
Tl ×4 at 0.0000 0.5000 0.2500; neighbours 8 Tl at 3.22–3.28 Å, 4 Li at 3.28 Å
Tl ×2 at 0.5000 0.5000 0.0000; neighbours 4 Li at 3.22 Å, 8 Tl at 3.28 Å
Volume 97.6 Å³ per formula unit, formation energy -9 kcal/mol

---

### LiTmTl2
Space group Fm-3m (No. 225), 16 atoms in the conventional cell
Cell: a = 7.183 Å
Li ×4 at 0.5000 0.0000 0.0000; neighbours 8 Tl at 3.11 Å, 6 Tm at 3.59 Å
Tm ×4 at 0.5000 0.5000 0.0000; neighbours 8 Tl at 3.11 Å, 6 Li at 3.59 Å
Tl ×8 at 0.7500 0.2500 0.2500; neighbours 4 Tm at 3.11 Å, 4 Li at 3.11 Å, 6 Tl at 3.59 Å
Volume 92.7 Å³ per formula unit, formation energy -35 kcal/mol

---

### LiY2Tl
Space group P4/mmm (No. 123), 4 atoms in the conventional cell
Cell: a = 5.082 Å, c = 3.945 Å
Li ×1 at 0.5000 0.5000 0.5000; neighbours 8 Y at 3.22 Å
Y ×2 at 0.5000 0.0000 0.0000; neighbours 4 Li at 3.22 Å, 4 Tl at 3.22 Å, 6 Y at 3.59–3.95 Å
Tl ×1 at 0.0000 0.0000 0.5000; neighbours 8 Y at 3.22 Å
Volume 101.9 Å³ per formula unit, formation energy -30 kcal/mol